Relaxed crystal structures (computed, from a machine-learned potential, ±0.03 eV/atom)

### Li2MgCl4
Space group Pbam (No. 55), 14 atoms in the conventional cell
Cell: a = 6.000 Å, b = 12.160 Å, c = 3.599 Å
Li ×4 at 0.0086 0.2664 0.0000; neighbours 6 Cl at 2.49–2.60 Å
Mg ×2 at 0.5000 0.5000 0.5000; neighbours 6 Cl at 2.48–2.50 Å
Cl ×4 at 0.2294 0.0824 0.0000; neighbours 2 Mg at 2.48 Å, 2 Li at 2.49–2.60 Å
Cl ×4 at 0.7686 0.1708 0.5000; neighbours 1 Mg at 2.50 Å, 4 Li at 2.50–2.58 Å
Volume 131.3 Å³ per formula unit, formation energy -2.158 eV/atom

### LiMg2Cl3
Space group P4/mmm (No. 123), 24 atoms in the conventional cell
Cell: a = 4.900 Å, c = 20.903 Å
Li ×1 at 0.0000 0.0000 0.0000; neighbours 6 Cl at 2.45–2.83 Å
Li ×2 at 0.0000 0.0000 0.3381; neighbours 4 Cl at 2.65 Å
Li ×1 at 0.5000 0.5000 0.0000; neighbours 6 Cl at 2.45–2.62 Å
Mg ×2 at 0.5000 0.5000 0.2842
Mg ×4 at 0.5000 0.0000 0.1876; neighbours 4 Cl at 2.68–2.78 Å
Mg ×2 at 0.5000 0.0000 0.5000; neighbours 6 Cl at 2.38–2.45 Å
Cl ×2 at 0.5000 0.0000 0.0000; neighbours 4 Li at 2.45 Å
Cl ×4 at 0.5000 0.0000 0.3861; neighbours 1 Mg at 2.38 Å, 2 Li at 2.65 Å
Cl ×2 at 0.0000 0.0000 0.1354; neighbours 4 Mg at 2.68 Å, 1 Li at 2.83 Å
Cl ×1 at 0.0000 0.0000 0.5000; neighbours 4 Mg at 2.45 Å
Cl ×2 at 0.5000 0.5000 0.1251; neighbours 1 Li at 2.62 Å, 4 Mg at 2.78 Å
Cl ×1 at 0.5000 0.5000 0.5000; neighbours 4 Mg at 2.45 Å
Volume 125.5 Å³ per formula unit, formation energy -1.495 eV/atom

### Li2Mg3Cl8
Space group R-3m (No. 166), 39 atoms in the conventional cell
Cell: a = 7.152 Å, c = 18.548 Å
Li ×6 at 0.3333 0.6667 0.3260; neighbours 6 Cl at 2.63–2.68 Å
Mg ×9 at 0.8333 0.6667 0.1667; neighbours 6 Cl at 2.47 Å
Cl ×6 at 0.6667 0.3333 0.2400; neighbours 3 Mg at 2.47 Å
Cl ×18 at 0.1606 0.8394 0.2438; neighbours 2 Mg at 2.48 Å, 2 Li at 2.63–2.68 Å
Volume 273.9 Å³ per formula unit, formation energy -2.167 eV/atom